Relaxed crystal structures (computed, ±0.07 eV per atom)

### La3Ce
Space group I4/mmm (No. 139), 8 atoms in the conventional cell
Cell: a = 5.241 Å, c = 10.483 Å
La ×4 at 0.5000 0.0000 0.7500
La ×2 at 0.5000 0.5000 0.0000
Ce ×2 at 0.5000 0.5000 0.5000
Volume 144.0 Å³ per formula unit, formation energy 0.07 eV per formula unit
Same arrangement of atoms: Yb3Hf, PrNd3, Sm3Tm, Sr3Sc

### Na4Al3Ge3ClO12
Space group P-43n (No. 218), 46 atoms in the conventional cell
Cell: a = 9.001 Å
Na ×8 at 0.6727 0.3273 0.3273
Al ×6 at 0.5000 0.0000 0.2500
Ge ×6 at 0.0000 0.5000 0.2500
Cl ×2 at 0.5000 0.5000 0.5000
O ×24 at 0.1426 0.4256 0.1435
Volume 364.6 Å³ per formula unit, formation energy -59.14 eV per formula unit
Same arrangement of atoms: Li4Al3Ge3ClO12, Li4Be3As3ClO12, Be3Fe4Si3SO12, Be3Zn4Si3SO12

### CoNi2Se4
Space group C2/m (No. 12), 14 atoms in the conventional cell
Cell: a = 11.846 Å, b = 3.586 Å, c = 6.129 Å, β = 119.02 °
Co ×2 at 0.0000 0.0000 0.5000
Ni ×4 at 0.2644 0.0000 0.7889
Se ×4 at 0.1131 0.0000 0.9489
Se ×4 at 0.3668 0.0000 0.5217
Volume 113.8 Å³ per formula unit, formation energy -2.72 eV per formula unit

### Ho3Np
Space group P6_3/mmc (No. 194), 8 atoms in the conventional cell
Cell: a = 6.978 Å, c = 5.576 Å
Ho ×6 at 0.1683 0.3366 0.2500
Np ×2 at 0.6667 0.3333 0.2500
Volume 117.6 Å³ per formula unit, formation energy 0.60 eV per formula unit
Same arrangement of atoms: Ba3La, NaTb3, HgIn3, LiTm3

### Bi4V2O11
Space group P2_1 (No. 4), 34 atoms in the conventional cell
Cell: a = 5.625 Å, b = 10.953 Å, c = 8.181 Å, β = 108.89 °
V ×2 at 0.6036 0.7551 0.5042
V ×2 at 0.0282 0.5125 0.5119
Bi ×2 at 0.2215 0.7556 0.8572
Bi ×2 at 0.8635 0.7568 0.1627
Bi ×2 at 0.2908 0.5005 0.1685
Bi ×2 at 0.6203 0.5137 0.8208
O ×2 at 0.1665 0.9154 0.4539
O ×2 at 0.9857 0.8840 0.0041
O ×2 at 0.5071 0.8787 0.0402
O ×2 at 0.6670 0.9004 0.4388
O ×2 at 0.3427 0.6941 0.3672
O ×2 at 0.6004 0.7614 0.7103
O ×2 at 0.8498 0.6607 0.4943
O ×2 at 0.5518 0.6415 0.0087
O ×2 at 0.0592 0.6430 0.0160
O ×2 at 0.2274 0.5678 0.7215
O ×2 at 0.9934 0.5022 0.2907
Volume 238.4 Å³ per formula unit, formation energy -29.64 eV per formula unit

### AgPbO2
Space group P2/m (No. 10), 8 atoms in the conventional cell
Cell: a = 6.367 Å, b = 3.452 Å, c = 6.760 Å, β = 111.60 °
Ag ×1 at 0.0000 0.5000 0.5000
Ag ×1 at 0.5000 0.0000 0.5000
Pb ×1 at 0.5000 0.5000 0.0000
Pb ×1 at 0.0000 0.0000 0.0000
O ×2 at 0.5726 0.0000 0.8237
O ×2 at 0.1486 0.5000 0.8258
Volume 69.1 Å³ per formula unit, formation energy -2.56 eV per formula unit

### Zr3S4
Space group Fd-3m (No. 227), 56 atoms in the conventional cell, origin choice 2
Cell: a = 10.675 Å
Zr ×16 at 0.5000 0.2500 0.7500
Zr ×8 at 0.1250 0.6250 0.1250
S ×32 at 0.2562 0.4938 0.9938
Volume 152.1 Å³ per formula unit, formation energy -10.25 eV per formula unit
Same arrangement of atoms: Ni3S4, Cr3N4, Ge3N4, Hf3N4

### LiMg14W
Space group P4/mmm (No. 123), 16 atoms in the conventional cell
Cell: a = 6.132 Å, c = 8.990 Å
Li ×1 at 0.0000 0.0000 0.0000
Mg ×1 at 0.0000 0.0000 0.5000
Mg ×1 at 0.5000 0.5000 0.5000
Mg ×2 at 0.5000 0.0000 0.0000
Mg ×2 at 0.5000 0.0000 0.5000
Mg ×8 at 0.2589 0.7411 0.2382
W ×1 at 0.5000 0.5000 0.0000
Volume 338.1 Å³ per formula unit, formation energy 2.14 eV per formula unit

Relaxed crystal structure (±0.03 eV/atom)

### Na4Ca3ZrSiS5O24
Space group P1 (No. 1), 114 atoms in the conventional cell
Cell: a = 8.946 Å, b = 8.964 Å, c = 23.232 Å, α = 89.14 °, β = 88.97 °, γ = 61.31 °
Na: neighbours 4 to 8 O at 2.25–2.99 Å
Ca: neighbours 6 to 7 O at 2.14–3.15 Å
Zr: neighbours 6 O at 1.89–2.26 Å
Si: neighbours 4 O at 1.58–1.71 Å
S: neighbours 4 O at 1.45–1.51 Å
O: neighbours 0 to 1 S at 1.45–1.51 Å, 0 to 2 Ca at 2.14–3.15 Å, 0 to 2 Na at 2.25–2.99 Å, 0 to 1 Si at 1.58–1.71 Å, 0 to 1 Zr at 1.89–2.26 Å
Volume 544.7 Å³ per formula unit, formation energy -2.418 eV/atom